# Crystal structures of LiMnP4O12 (computed, ±3 kcal/mol)

A) C2/c, 208.3 Å³ per formula unit, relative energy 1.3 kcal/mol
   Li: 6 O at 1.89–2.44 Å
   Mn: 6 O at 1.91–2.12 Å
   P: 4 O at 1.45–1.60 Å
   O: 1 to 2 P at 1.45–1.60 Å, 0 to 1 Mn at 1.91–2.12 Å, 0 to 1 Li at 1.89–2.44 Å

B) P2_1/c, 204.6 Å³ per formula unit, relative energy 24.6 kcal/mol
   Li: 5 O at 1.87–2.48 Å
   Mn: 6 O at 1.92–2.19 Å
   P: 4 O at 1.46–1.63 Å
   O: 1 to 2 P at 1.46–1.63 Å, 0 to 1 Li at 1.87–2.48 Å, 0 to 1 Mn at 1.92–2.19 Å

C) P1, 225.9 Å³ per formula unit, relative energy 8.1 kcal/mol
   Li: 4 O at 1.81–2.15 Å
   Mn: 6 O at 1.88–2.20 Å
   P: 4 O at 1.45–1.61 Å
   O: 1 to 2 P at 1.45–1.61 Å, 0 to 1 Li at 1.81–2.15 Å, 0 to 1 Mn at 1.88–2.20 Å

D) P2_1/c, 233.8 Å³ per formula unit, relative energy 0.0 kcal/mol
   Li: 4 O at 1.87–2.10 Å
   Mn: 6 O at 1.90–2.13 Å
   P: 4 O at 1.46–1.61 Å
   O: 1 to 2 P at 1.46–1.61 Å, 0 to 1 Mn at 1.90–2.13 Å, 0 to 1 Li at 1.87–2.10 Å

# Crystal structures of LiMnPO4 (±5 kJ/mol)

1) Pna2_1, 79.0 Å³ per formula unit, relative energy 74.9 kJ/mol
   Li: 4 O at 1.92–2.21 Å
   Mn: 5 O at 2.07–2.35 Å
   P: 4 O at 1.52–1.56 Å
   O: 1 P at 1.52–1.56 Å, 0 to 2 Li at 1.92–2.21 Å, 1 to 2 Mn at 2.07–2.35 Å

2) P-1, 74.7 Å³ per formula unit, relative energy 31.6 kJ/mol
   Li: 4 O at 1.93–2.17 Å
   Mn: 6 O at 2.07–2.55 Å
   P: 4 O at 1.53–1.56 Å
   O: 1 P at 1.53–1.56 Å, 1 to 2 Mn at 2.07–2.55 Å, 0 to 2 Li at 1.93–2.17 Å

3) P2_1/c, 81.4 Å³ per formula unit, relative energy 37.5 kJ/mol
   Li: 4 to 5 O at 1.87–2.23 Å
   Mn: 5 to 6 O at 2.00–2.62 Å
   P: 4 O at 1.52–1.56 Å
   O: 1 P at 1.52–1.56 Å, 0 to 2 Li at 1.87–2.23 Å, 1 to 2 Mn at 2.00–2.62 Å

4) Pnma, 74.1 Å³ per formula unit, relative energy 0.0 kJ/mol
   Li: 6 O at 2.08–2.21 Å
   Mn: 6 O at 2.12–2.26 Å
   P: 4 O at 1.52–1.55 Å
   O: 1 P at 1.52–1.55 Å, 1 to 2 Li at 2.08–2.21 Å, 1 to 2 Mn at 2.12–2.26 Å